## Relaxed crystal structures (computed, machine-learned potential, ±0.03 eV/atom)

MoWTe2SeS
Space group P3m1 (No. 156), 12 atoms in the conventional cell
Cell: a = 3.355 Å, c = 36.889 Å
Te ×1 at 0.6667 0.3333 0.3277
Te ×1 at 0.0000 0.0000 0.4203
Te ×1 at 0.0000 0.0000 0.5214
Te ×1 at 0.6667 0.3333 0.2263
Mo ×1 at 0.6667 0.3333 0.1001
Mo ×1 at 0.6667 0.3333 0.4708
W ×1 at 0.0000 0.0000 0.2770
W ×1 at 0.0000 0.0000 0.6550
Se ×1 at 0.6667 0.3333 0.6995
Se ×1 at 0.6667 0.3333 0.6104
S ×1 at 0.0000 0.0000 0.0595
S ×1 at 0.0000 0.0000 0.1409
Volume 179.8 Å³ per formula unit, formation energy -0.438 eV/atom

Na3YInP3O12
Space group P1 (No. 1), 120 atoms in the conventional cell
Cell: a = 9.014 Å, b = 9.031 Å, c = 22.134 Å, α = 89.89 °, β = 89.96 °, γ = 60.51 °
Na: neighbours 5 to 9 O at 2.19–3.02 Å
Y: neighbours 6 to 8 O at 2.12–2.68 Å
In: neighbours 6 O at 2.06–2.25 Å
P: neighbours 4 O at 1.51–1.57 Å
O: neighbours 1 P at 1.51–1.57 Å, 0 to 1 In at 2.06–2.25 Å, 0 to 3 Na at 2.19–3.02 Å, 0 to 2 Y at 2.12–2.68 Å
Volume 261.4 Å³ per formula unit, formation energy -2.740 eV/atom

PtN2I2
Space group P-1 (No. 2), 10 atoms in the conventional cell
Cell: a = 5.298 Å, b = 5.811 Å, c = 7.063 Å, α = 90.07 °, β = 108.10 °, γ = 104.13 °
Pt ×1 at 0.5000 0.0000 0.0000
Pt ×1 at 0.0000 0.0000 0.0000
I ×2 at 0.2001 0.8043 0.6510
I ×2 at 0.6844 0.4084 0.8156
N ×2 at 0.1499 0.2114 0.2635
N ×2 at 0.9778 0.7041 0.1507
Volume 99.9 Å³ per formula unit, formation energy 1.268 eV/atom

Ba6Sn7S20
Space group C2/c (No. 15), 132 atoms in the conventional cell
Cell: a = 24.384 Å, b = 6.321 Å, c = 23.023 Å, β = 90.18 °
Ba ×8 at 0.7364 0.8162 0.6011
Ba ×8 at 0.8442 0.2990 0.7010
Ba ×8 at 0.9631 0.7438 0.4244
Sn ×8 at 0.8266 0.2016 0.4995
Sn ×4 at 0.5000 0.3455 0.7500
Sn ×8 at 0.6425 0.2628 0.6759
Sn ×8 at 0.9123 0.8965 0.5983
S ×8 at 0.7605 0.3272 0.5700
S ×8 at 0.8413 0.8288 0.5059
S ×8 at 0.7218 0.1007 0.7133
S ×8 at 0.9920 0.7543 0.5572
S ×8 at 0.9022 0.2720 0.5714
S ×8 at 0.6339 0.6289 0.6694
S ×8 at 0.8463 0.7893 0.6671
S ×8 at 0.6294 0.1058 0.5784
S ×8 at 0.9378 0.5770 0.7870
S ×8 at 0.9657 0.0934 0.6819
Volume 887.1 Å³ per formula unit, formation energy -1.286 eV/atom

HfTiSiS2O12
Space group P1 (No. 1), 102 atoms in the conventional cell
Cell: a = 8.627 Å, b = 8.633 Å, c = 22.410 Å, α = 90.24 °, β = 90.01 °, γ = 119.96 °
Hf: neighbours 6 O at 1.90–2.22 Å
Ti: neighbours 6 O at 1.75–2.17 Å
Si: neighbours 4 O at 1.58–1.66 Å
S: neighbours 4 O at 1.44–1.48 Å
O: neighbours 0 to 1 S at 1.44–1.48 Å, 0 to 1 Ti at 1.75–2.17 Å, 0 to 1 Si at 1.58–1.66 Å, 0 to 1 Hf at 1.90–2.22 Å
Volume 241.0 Å³ per formula unit, formation energy -2.503 eV/atom

AlPO4
Space group P1 (No. 1), 6 atoms in the conventional cell
Cell: a = 4.584 Å, b = 4.590 Å, c = 4.778 Å, α = 84.30 °, β = 68.80 °, γ = 74.88 °
Al ×1 at 0.0228 0.1165 0.9709
P ×1 at 0.2548 0.2955 0.2684
O ×1 at 0.6148 0.2813 0.1209
O ×1 at 0.1873 0.1891 0.5931
O ×1 at 0.1020 0.7175 0.9881
O ×1 at 0.0684 0.6501 0.3087
Volume 90.5 Å³ per formula unit, formation energy -1.942 eV/atom